Crystal structures (computed, ±0.05 eV per atom)

### Li4Ni3VO8
Space group P-1 (No. 2), 16 atoms in the conventional cell
Cell: a = 5.726 Å, b = 5.752 Å, c = 5.769 Å, α = 119.53 °, β = 119.36 °, γ = 90.45 °
Li ×1 at 0.5000 0.5000 0.0000
Li ×1 at 0.5000 0.0000 0.0000
Li ×1 at 0.5000 0.5000 0.5000
Li ×1 at 0.5000 0.0000 0.5000
V ×1 at 0.0000 0.0000 0.0000
Ni ×1 at 0.0000 0.5000 0.0000
Ni ×1 at 0.0000 0.0000 0.5000
Ni ×1 at 0.0000 0.5000 0.5000
O ×2 at 0.2165 0.7554 0.4818
O ×2 at 0.2256 0.2230 0.4726
O ×2 at 0.2276 0.7690 0.9947
O ×2 at 0.2378 0.2366 0.0106
Volume 136.1 Å³ per formula unit, formation energy -29.92 eV per formula unit

### Cs3Sb2I9
Space group P6_3/mmc (No. 194), 28 atoms in the conventional cell
Cell: a = 8.239 Å, c = 20.639 Å
Cs ×4 at 0.3333 0.6667 0.5804
Cs ×2 at 0.0000 0.0000 0.7500
Sb ×4 at 0.3333 0.6667 0.3441
I ×12 at 0.8355 0.6711 0.5807
I ×6 at 0.0165 0.5083 0.7500
Volume 606.7 Å³ per formula unit, formation energy -14.17 eV per formula unit
Same arrangement of atoms: Cs3Tm2I9, Rb3V2Br9, Cs3Er2I9, Cs3Cr2Cl9

### LiH18B3N5
Space group P2_1/c (No. 14), 108 atoms in the conventional cell
Cell: a = 7.399 Å, b = 11.651 Å, c = 10.355 Å, β = 95.26 °
Li ×4 at 0.9799 0.2557 0.1908
B ×4 at 0.5074 0.3958 0.5127
B ×4 at 0.4048 0.9939 0.0901
B ×4 at 0.3650 0.4898 0.4242
H ×4 at 0.5171 0.2936 0.5253
H ×4 at 0.1533 0.9564 0.4141
H ×4 at 0.5209 0.5801 0.9579
H ×4 at 0.8851 0.1089 0.0187
H ×4 at 0.0669 0.0384 0.6195
H ×4 at 0.3086 0.3217 0.7330
H ×4 at 0.7814 0.8408 0.6328
H ×4 at 0.3131 0.7193 0.6774
H ×4 at 0.6984 0.7161 0.6629
H ×4 at 0.9325 0.4703 0.2353
H ×4 at 0.8931 0.6136 0.4759
H ×4 at 0.7569 0.1514 0.3565
H ×4 at 0.9841 0.2934 0.4397
H ×4 at 0.6879 0.0128 0.8212
H ×4 at 0.6708 0.3198 0.7114
H ×4 at 0.7678 0.5194 0.6502
H ×4 at 0.5963 0.9583 0.3221
H ×4 at 0.6862 0.8510 0.4031
N ×4 at 0.9936 0.3369 0.5249
N ×4 at 0.3633 0.4314 0.0860
N ×4 at 0.9503 0.4302 0.1504
N ×4 at 0.7712 0.7827 0.7048
N ×4 at 0.2468 0.7128 0.2131
Volume 222.2 Å³ per formula unit, formation energy -8.59 eV per formula unit

### TcCl6O6
Space group P1 (No. 1), 13 atoms in the conventional cell
Cell: a = 5.809 Å, b = 5.826 Å, c = 8.917 Å, α = 71.51 °, β = 81.35 °, γ = 81.14 °
Tc ×1 at 0.9421 0.9898 0.0017
Cl ×1 at 0.8412 0.9511 0.7743
Cl ×1 at 0.0474 0.0242 0.2289
Cl ×1 at 0.2632 0.1667 0.8618
Cl ×1 at 0.7312 0.3630 0.9564
Cl ×1 at 0.1529 0.6153 0.0499
Cl ×1 at 0.6183 0.8163 0.1383
O ×1 at 0.3646 0.2931 0.4349
O ×1 at 0.5121 0.2192 0.3453
O ×1 at 0.4053 0.7542 0.6663
O ×1 at 0.3517 0.7256 0.5484
O ×1 at 0.8976 0.5354 0.5579
O ×1 at 0.8504 0.4630 0.4548
Volume 281.1 Å³ per formula unit, formation energy -3.10 eV per formula unit

### V3Ga
Space group Pm-3n (No. 223), 8 atoms in the conventional cell
Cell: a = 4.794 Å
V ×6 at 0.5000 0.2500 0.0000
Ga ×2 at 0.5000 0.5000 0.5000
Volume 55.1 Å³ per formula unit, formation energy -0.85 eV per formula unit
Same arrangement of atoms: Cr3Ir, Ta3Sb, Mo3Os, Cr3Ru

### Li2CuF4
Space group Cmce (No. 64), 28 atoms in the conventional cell
Cell: a = 8.280 Å, b = 5.765 Å, c = 5.763 Å
Li ×8 at 0.2500 0.7449 0.7500
Cu ×4 at 0.5000 0.5000 0.0000
F ×8 at 0.2674 0.5000 0.0000
F ×8 at 0.0000 0.7700 0.2315
Volume 68.8 Å³ per formula unit, formation energy -18.09 eV per formula unit

### PdCuZn2
Space group P4/mmm (No. 123), 4 atoms in the conventional cell
Cell: a = 2.984 Å, c = 5.986 Å
Zn ×2 at 0.5000 0.5000 0.2417
Cu ×1 at 0.0000 0.0000 0.0000
Pd ×1 at 0.0000 0.0000 0.5000
Volume 53.3 Å³ per formula unit, formation energy -1.50 eV per formula unit

### NiMn3O8
Space group R-3m (No. 166), 36 atoms in the conventional cell
Cell: a = 5.677 Å, c = 13.283 Å
Mn ×9 at 0.5000 0.0000 0.0000
Ni ×3 at 0.3333 0.6667 0.6667
O ×6 at 0.6667 0.3333 0.0716
O ×18 at 0.4983 0.9967 0.7382
Volume 123.6 Å³ per formula unit, formation energy -18.20 eV per formula unit
Same arrangement of atoms: Mn3CrO8, Mn3FeO8, CoMn3O8, Co3FeO8